Crystal structures (calculated, machine-learned potential, ±3 kJ/mol per atom)

Cu2Cr3TaS8
Space group Pmn2_1 (No. 31), 28 atoms in the conventional cell
Cell: a = 3.476 Å, b = 11.149 Å, c = 12.565 Å
Ta ×2 at 0.5000 0.8464 0.5980; neighbours 6 S at 2.40–2.48 Å
Cr ×2 at 0.0000 0.6838 0.8915; neighbours 6 S at 2.34–2.45 Å
Cr ×2 at 0.5000 0.7940 0.1156; neighbours 6 S at 2.33–2.45 Å
Cr ×2 at 0.0000 0.6654 0.4022; neighbours 6 S at 2.32–2.46 Å
Cu ×2 at 0.5000 0.5124 0.6734; neighbours 3 S at 2.21–2.27 Å
Cu ×2 at 0.0000 0.0135 0.3190; neighbours 3 S at 2.24–2.34 Å
S ×2 at 0.5000 0.7157 0.2879; neighbours 3 Cr at 2.32 Å
S ×2 at 0.0000 0.7827 0.7173; neighbours 2 Ta at 2.40 Å, 1 Cr at 2.45 Å
S ×2 at 0.0000 0.6572 0.0761; neighbours 1 Cu at 2.25 Å, 3 Cr at 2.34–2.36 Å
S ×2 at 0.5000 0.8260 0.9287; neighbours 1 Cu at 2.26 Å, 3 Cr at 2.38–2.40 Å
S ×2 at 0.5000 0.6375 0.5308; neighbours 1 Cu at 2.27 Å, 2 Cr at 2.39 Å, 1 Ta at 2.48 Å
S ×2 at 0.0000 0.8764 0.4596; neighbours 1 Cu at 2.34 Å, 1 Cr at 2.46 Å, 2 Ta at 2.48 Å
S ×2 at 0.5000 0.5443 0.8473; neighbours 1 Cu at 2.21 Å, 3 Cr at 2.40–2.44 Å
S ×2 at 0.0000 0.9427 0.1523; neighbours 1 Cu at 2.24 Å, 2 Cr at 2.45 Å, 1 Ta at 2.45 Å
Volume 243.5 Å³ per formula unit, formation energy -1051 kJ/mol

---

Cu2Cr3TaS8
Space group R-3m (No. 166), 42 atoms in the conventional cell
Cell: a = 7.059 Å, c = 16.913 Å
Ta ×3 at 0.6667 0.3333 0.3333; neighbours 6 S at 2.44 Å
Cr ×9 at 0.0000 0.5000 0.5000; neighbours 6 S at 2.39–2.41 Å
Cu ×6 at 0.6667 0.3333 0.7063; neighbours 4 S at 2.25–2.27 Å
S ×18 at 0.1738 0.8262 0.5799; neighbours 1 Cu at 2.27 Å, 2 Cr at 2.41 Å, 1 Ta at 2.44 Å
S ×6 at 0.3333 0.6667 0.4265; neighbours 1 Cu at 2.25 Å, 3 Cr at 2.39 Å
Volume 243.3 Å³ per formula unit, formation energy -1210 kJ/mol
Same arrangement of atoms: Mn2Cr3GaS8, Mn2Cr3FeO8, Mg2Al3TiS8, Cu2Cr3SbS8

---

Cu2Cr3TaS8
Space group Pmn2_1 (No. 31), 28 atoms in the conventional cell
Cell: a = 7.558 Å, b = 5.804 Å, c = 12.285 Å
Ta ×2 at 0.5000 0.7763 0.7397; neighbours 6 S at 2.31–2.62 Å, 2 Cr at 2.88–2.90 Å
Cr ×2 at 0.0000 0.7270 0.2637; neighbours 6 S at 2.38–2.46 Å, 1 Ta at 2.90 Å
Cr ×2 at 0.5000 0.9078 0.9655; neighbours 4 S at 2.13–2.28 Å, 1 Ta at 2.88 Å
Cr ×2 at 0.0000 0.5810 0.0549; neighbours 4 S at 2.07–2.29 Å
Cu ×2 at 0.5000 0.8733 0.3113; neighbours 4 S at 2.25–2.31 Å
Cu ×2 at 0.0000 0.6404 0.5861; neighbours 4 S at 2.22–2.47 Å
S ×4 at 0.7102 0.0200 0.8438; neighbours 2 Cr at 2.28–2.38 Å, 1 Cu at 2.31 Å, 1 Ta at 2.48 Å
S ×4 at 0.7770 0.4909 0.1735; neighbours 2 Cr at 2.29–2.44 Å, 1 Ta at 2.43 Å, 1 Cu at 2.47 Å
S ×2 at 0.5000 0.5281 0.3942; neighbours 1 Cr at 2.07 Å, 1 Cu at 2.25 Å
S ×2 at 0.0000 0.0098 0.6345; neighbours 1 Cr at 2.13 Å, 2 Cu at 2.22–2.27 Å
S ×2 at 0.0000 0.9628 0.0974; neighbours 2 Cr at 2.28–2.46 Å, 1 Ta at 2.31 Å
S ×2 at 0.5000 0.5279 0.9182; neighbours 2 Cr at 2.28–2.41 Å, 1 Cu at 2.28 Å, 1 Ta at 2.62 Å
Volume 269.4 Å³ per formula unit, formation energy -711 kJ/mol